Median bond lengths in relaxed crystals (computed)

bond  neighbours  average length, median (Å)  average length, middle 80% (Å)  crystals  example
Dy–I  6           3.15                        3.04–3.16                       7         CsDyI3


Mixtures of solids and their lowest-energy products at 0 K

DyI3 + Ac -> Dy + AcI3   -14 ± 2 kcal/mol
2 AsCl5 + 5 Cd -> 2 As + 5 CdCl2   -308 ± 8 kcal/mol
Zn3N2 + GaN: no products of lower energy found
4 FeF3 + 3 Mn -> Fe + 3 FeF2 + 3 MnF2   -180 ± 9 kcal/mol
2 Np2S5 + 5 Hf -> 5 HfS + Np2S3 + 2 NpS   -311 ± 40 kcal/mol
MgBr2 + SmBr3: no products of lower energy found
PtS2 + 2 Ba -> Pt + 2 BaS   -201 ± 4 kcal/mol
2 K2O + Co -> K + K3CoO2   -6 ± 3 kcal/mol